Crystal structure (computed, ±0.03 eV/atom)

LiMnF4
Space group P2_1/c (No. 14), 24 atoms in the conventional cell
Cell: a = 4.519 Å, b = 9.586 Å, c = 7.550 Å, β = 124.46 °
Li ×4 at 0.3019 0.7186 0.7703; neighbours 5 F at 1.90–2.30 Å
Mn ×2 at 0.0000 0.0000 0.5000; neighbours 6 F at 1.81–2.12 Å
Mn ×2 at 0.5000 0.5000 0.5000; neighbours 6 F at 1.81–2.16 Å
F ×4 at 0.2323 0.1532 0.4991; neighbours 1 Mn at 1.81 Å, 1 Li at 1.93 Å
F ×4 at 0.7102 0.3465 0.4767; neighbours 1 Mn at 1.81 Å, 2 Li at 1.94–2.30 Å
F ×4 at 0.4708 0.9107 0.7697; neighbours 2 Mn at 1.88–2.12 Å, 1 Li at 1.99 Å
F ×4 at 0.0054 0.5780 0.7711; neighbours 2 Mn at 1.90–2.16 Å, 1 Li at 1.90 Å
Volume 67.4 Å³ per formula unit, formation energy -2.874 eV/atom